## Polymorphs of PrAu (computed, machine-learned potential, ±1.3 kJ/mol)

1) Pnma, 50.9 Å³ per formula unit, relative energy 0.0 kJ/mol; a = 7.339 Å, b = 4.741 Å, c = 5.849 Å
   Pr (0.183, 0.750, 0.853): 7 Au at 3.09–3.14 Å, 10 Pr at 3.86–4.74 Å
   Au (0.040, 0.750, 0.350): 2 Au at 3.00 Å, 7 Pr at 3.09–3.14 Å
2) Pm-3m, 49.2 Å³ per formula unit, relative energy 7.8 kJ/mol; a = 3.664 Å
   Pr (0.000, 0.000, 0.000): 8 Au at 3.17 Å, 6 Pr at 3.66 Å
   Au (0.500, 0.500, 0.500): 8 Pr at 3.17 Å
3) Cmcm, 51.0 Å³ per formula unit, relative energy 0.3 kJ/mol; a = 3.860 Å, b = 11.231 Å, c = 4.702 Å
   Pr (0.000, 0.639, 0.750): 7 Au at 3.10–3.16 Å, 10 Pr at 3.86–4.70 Å
   Au (0.000, 0.916, 0.750): 2 Au at 3.01 Å, 7 Pr at 3.10–3.16 Å


## Polymorphs of PrB2C2 (±0.8 kcal/mol)

1) P4/mbm, 54.5 Å³ per formula unit, energy above the lowest 0.0 kcal/mol; a = 5.367 Å, c = 3.784 Å
   Pr (0.000, 0.000, 0.000): 8 C at 2.76 Å, 8 B at 2.81 Å, 6 Pr at 3.78 Å
   B (0.138, 0.638, 0.500): 3 C at 1.53–1.61 Å, 4 Pr at 2.81 Å
   C (0.161, 0.339, 0.500): 3 B at 1.53–1.61 Å, 4 Pr at 2.76 Å

2) P4_2/mmc, 55.0 Å³ per formula unit, energy above the lowest 17.5 kcal/mol; a = 3.810 Å, c = 7.584 Å
   Pr (0.500, 0.500, 0.750): 8 C at 2.78 Å, 8 B at 2.81 Å, 6 Pr at 3.79–3.81 Å
   B (0.716, 0.000, 0.000): 2 C at 1.61 Å, 1 B at 1.64 Å, 4 Pr at 2.81 Å
   C (0.000, 0.687, 0.000): 1 C at 1.42 Å, 2 B at 1.61 Å, 4 Pr at 2.78 Å


## Polymorphs of PrBiO4 (±7 meV/atom)

a) P2_1/c, 84.5 Å³ per formula unit, relative energy 5 meV/atom; a = 7.797 Å, b = 5.581 Å, c = 7.842 Å, β = 97.8 °
   Pr (0.360, 0.268, 0.107): 8 O at 2.34–2.76 Å
   Bi (0.161, 0.772, 0.314): 6 O at 2.05–2.14 Å
   O (0.073, 0.097, 0.186): 2 Bi at 2.07–2.14 Å, 1 Pr at 2.58 Å
   O (0.168, 0.615, 0.068): 2 Bi at 2.08–2.12 Å, 1 Pr at 2.44 Å
   O (0.339, 0.505, 0.378): 1 Bi at 2.05 Å, 3 Pr at 2.34–2.76 Å
   O (0.384, 0.991, 0.335): 1 Bi at 2.12 Å, 3 Pr at 2.34–2.55 Å

b) P4/nbm, 83.9 Å³ per formula unit, relative energy 0 meV/atom; a = 5.628 Å, c = 5.300 Å; origin choice 2
   Pr (0.750, 0.750, 0.500): 8 O at 2.45 Å
   Bi (0.750, 0.250, 0.000): 8 O at 2.01–2.77 Å
   O (0.557, 0.443, 0.245): 2 Bi at 2.01–2.77 Å, 2 Pr at 2.45 Å


## Polymorphs of PrBr3O6 (±1.5 kcal/mol)

1) P2/c, 193.6 Å³ per formula unit, energy above the lowest 5.1 kcal/mol; a = 5.804 Å, b = 6.457 Å, c = 10.898 Å, β = 108.5 °
   Pr: 6 O at 2.32–2.38 Å
   Br: 2 O at 1.71–1.73 Å
   O: 1 Br at 1.71–1.73 Å, 1 Pr at 2.32–2.38 Å

2) P-1, 202.0 Å³ per formula unit, energy above the lowest 0.0 kcal/mol; a = 6.334 Å, b = 6.512 Å, c = 10.725 Å, α = 97.5 °, β = 105.5 °, γ = 104.2 °
   Pr: 5 O at 2.13–2.99 Å
   Br: 1 to 2 O at 1.71–1.82 Å
   O: 0 to 1 O at 1.21 Å, 0 to 1 Pr at 2.13–2.99 Å, 0 to 1 Br at 1.71–1.82 Å


## Polymorphs of PrCo3Ga2 (±0.9 kcal/mol)

A) P6/mmm, 91.7 Å³ per formula unit, energy above the lowest 0.1 kcal/mol
   Pr: 6 Ga at 3.06 Å, 12 Co at 3.25 Å, 2 Pr at 3.76 Å
   Ga: 6 Co at 2.43 Å, 3 Pr at 3.06 Å
   Co: 4 Ga at 2.43 Å, 4 Co at 2.65 Å, 4 Pr at 3.25 Å

B) P6/mmm, 91.4 Å³ per formula unit, energy above the lowest 0.0 kcal/mol
   Pr: 6 Co at 2.85 Å, 12 Ga at 3.44 Å, 2 Pr at 3.86 Å
   Pr: 12 Co at 3.06–3.25 Å, 6 Ga at 3.11 Å, 2 Pr at 3.86 Å
   Ga: 6 Co at 2.43–2.56 Å, 2 Ga at 2.85 Å, 4 Pr at 3.11–3.44 Å
   Co: 4 Co at 2.50 Å, 4 Ga at 2.56 Å, 4 Pr at 3.25 Å
   Co: 4 Ga at 2.43 Å, 4 Co at 2.50–2.85 Å, 3 Pr at 2.85–3.06 Å


## Polymorphs of PrCoGa (±7 meV/atom)

a) Pnma, 55.9 Å³ per formula unit, relative energy 0 meV/atom
   Pr: 6 Co at 2.85–3.77 Å, 7 Ga at 3.09–3.96 Å, 8 Pr at 3.37–4.83 Å
   Ga: 4 Co at 2.45–2.58 Å, 7 Pr at 3.09–3.96 Å
   Co: 4 Ga at 2.45–2.58 Å, 6 Pr at 2.85–3.77 Å, 2 Co at 3.19 Å
b) Pnma, 65.2 Å³ per formula unit, relative energy 199 meV/atom
   Pr: 4 Co at 2.63–3.10 Å, 6 Ga at 3.13–3.33 Å, 10 Pr at 4.22–4.85 Å
   Ga: 3 Co at 2.39–2.42 Å, 6 Pr at 3.13–3.33 Å
   Co: 3 Ga at 2.39–2.42 Å, 2 Co at 2.54 Å, 4 Pr at 2.63–3.10 Å